Relaxed crystal structure (calculated, ±3 kJ/mol per atom)

Na3YCl6
Space group R-3 (No. 148), 30 atoms in the conventional cell
Cell: a = 6.978 Å, c = 18.506 Å
Na ×6 at 0.0000 0.0000 0.1992; neighbours 6 Cl at 2.72–2.96 Å
Na ×3 at 0.3333 0.6667 0.1667; neighbours 6 Cl at 2.78 Å
Y ×3 at 0.6667 0.3333 0.3333; neighbours 6 Cl at 2.63 Å
Cl ×18 at 0.0228 0.3100 0.0862; neighbours 1 Y at 2.63 Å, 3 Na at 2.72–2.96 Å
Volume 260.1 Å³ per formula unit, formation energy -2258 kJ/mol